# DyE, E = P, Sb and Bi, space group Fm-3m (No. 225) (calculated, machine-learned potential, ±1.2 kcal/mol per atom)

compound,a (Å),volume per formula unit (Å³),E–Dy distance (Å),formation energy (kcal/mol)
DyP,5.633,44.7,2.82,-83
DySb,6.140,57.9,3.07,-63
DyBi,6.235,60.6,3.12,-52